# Crystal structures (computed, machine-learned potential, ±3 kJ/mol per atom)

Li6MnV3P6O24
Space group C2 (No. 5), 160 atoms in the conventional cell
Cell: a = 11.440 Å, b = 12.444 Å, c = 12.516 Å, β = 114.11 °
Li ×2 at 0.5000 0.5381 0.0000
Li ×2 at 0.5000 0.5127 0.5000
Li ×4 at 0.4980 0.2080 0.7451
Li ×4 at 0.5155 0.0059 0.8633
Li ×4 at 0.5235 0.9895 0.6189
Li ×2 at 0.5000 0.7979 0.0000
Li ×2 at 0.5000 0.7803 0.5000
Li ×4 at 0.4877 0.4701 0.7564
Mn ×4 at 0.2103 0.8390 0.1860
V ×4 at 0.2156 0.1600 0.9426
V ×4 at 0.2155 0.1629 0.4444
V ×4 at 0.2189 0.8392 0.6920
P ×2 at 0.5000 0.2060 0.0000
P ×4 at 0.2358 0.0996 0.6910
P ×4 at 0.2350 0.8984 0.9436
P ×2 at 0.5000 0.2097 0.5000
P ×4 at 0.2302 0.1051 0.1907
P ×4 at 0.2367 0.8991 0.4384
P ×4 at 0.5031 0.7913 0.7507
O ×4 at 0.1691 0.1683 0.0751
O ×4 at 0.2172 0.1663 0.7874
O ×4 at 0.5451 0.2760 0.1113
O ×4 at 0.1713 0.1661 0.5771
O ×4 at 0.1541 0.0011 0.9319
O ×4 at 0.3981 0.1311 0.0094
O ×4 at 0.1566 0.9946 0.6688
O ×4 at 0.2196 0.1798 0.2867
O ×4 at 0.5434 0.2801 0.6099
O ×4 at 0.1577 0.0028 0.4268
O ×4 at 0.3766 0.0849 0.7252
O ×4 at 0.2177 0.8209 0.0360
O ×4 at 0.1717 0.8393 0.8257
O ×4 at 0.3963 0.1325 0.5032
O ×4 at 0.3753 0.9176 0.9826
O ×4 at 0.1447 0.0054 0.1749
O ×4 at 0.3699 0.0809 0.2252
O ×4 at 0.2230 0.8244 0.5331
O ×4 at 0.1679 0.8401 0.3200
O ×4 at 0.4006 0.8701 0.7547
O ×4 at 0.3767 0.9170 0.4696
O ×4 at 0.6092 0.8661 0.7470
O ×4 at 0.5424 0.7209 0.8599
O ×4 at 0.4584 0.7230 0.6395
Volume 406.6 Å³ per formula unit, formation energy −9962 kJ/mol

Li3MnVP3O12
Space group R-3 (No. 148), 240 atoms in the conventional cell
Cell: a = 16.435 Å, c = 10.074 Å
Li ×18 at 0.7281 0.6682 0.4168
Li ×18 at 0.9866 0.8705 0.7203
Mn ×9 at 0.1667 0.3333 0.3333
Mn ×3 at 0.0000 0.0000 0.5000
V ×9 at 0.8333 0.1667 0.1667
V ×3 at 0.6667 0.3333 0.3333
P ×18 at 0.5411 0.7097 0.5866
P ×18 at 0.1709 0.9631 0.5859
O ×18 at 0.7631 0.7257 0.6214
O ×18 at 0.1020 0.0096 0.8959
O ×18 at 0.5685 0.6366 0.5483
O ×18 at 0.7906 0.5894 0.5007
O ×18 at 0.6061 0.5057 0.4014
O ×18 at 0.1342 0.8703 0.6634
O ×18 at 0.1018 0.9961 0.6217
O ×18 at 0.9485 0.7713 0.5633
Volume 196.4 Å³ per formula unit, formation energy −4886 kJ/mol

Li3MnVP3O12
Space group I4_1/a (No. 88), 160 atoms in the conventional cell, origin choice 2
Cell: a = 11.675 Å, c = 11.428 Å
Li ×16 at 0.7411 0.1201 0.9915
Li ×8 at 0.0000 0.7500 0.1244
Mn ×8 at 0.7500 0.2500 0.7500
V ×8 at 0.0000 0.0000 0.0000
P ×16 at 0.6244 0.9970 0.7559
P ×4 at 0.5000 0.7500 0.6250
P ×4 at 0.5000 0.2500 0.8750
O ×16 at 0.8453 0.9543 0.9545
O ×16 at 0.5414 0.0459 0.6648
O ×16 at 0.9525 0.6587 0.9595
O ×16 at 0.7078 0.0846 0.8076
O ×16 at 0.8031 0.2915 0.9005
O ×16 at 0.5928 0.2960 0.7916
Volume 194.7 Å³ per formula unit, formation energy −4890 kJ/mol

Li3MnVP3O12
Space group Cc (No. 9), 80 atoms in the conventional cell
Cell: a = 11.343 Å, b = 12.563 Å, c = 6.225 Å, β = 113.87 °
Li ×4 at 0.9955 0.0275 0.7465
Li ×4 at 0.0041 0.7101 0.2568
Li ×4 at 0.9850 0.4944 0.5595
Mn ×4 at 0.2904 0.6612 0.8740
V ×4 at 0.7157 0.6594 0.6316
P ×4 at 0.0030 0.7069 0.7488
P ×4 at 0.7320 0.5995 0.1263
P ×4 at 0.2672 0.6046 0.3660
O ×4 at 0.6663 0.6626 0.8950
O ×4 at 0.7162 0.6684 0.3183
O ×4 at 0.0421 0.7760 0.9680
O ×4 at 0.9568 0.7757 0.5233
O ×4 at 0.6525 0.5043 0.5917
O ×4 at 0.8995 0.6279 0.7505
O ×4 at 0.8735 0.5824 0.1907
O ×4 at 0.1095 0.6346 0.7360
O ×4 at 0.1267 0.5846 0.2946
O ×4 at 0.3303 0.6647 0.6030
O ×4 at 0.2817 0.6813 0.1771
O ×4 at 0.3519 0.4947 0.8920
Volume 202.8 Å³ per formula unit, formation energy −4915 kJ/mol

# Crystal structures (±0.03 eV/atom)

### Li3MnVP3O12
Space group P-1 (No. 2), 40 atoms in the conventional cell
Cell: a = 8.359 Å, b = 8.393 Å, c = 8.799 Å, α = 90.47 °, β = 117.62 °, γ = 119.86 °
Li ×2 at 0.9333 0.2725 0.8506; neighbours 4 O at 1.93–2.03 Å
Li ×2 at 0.1885 0.9160 0.8533; neighbours 4 O at 1.95–2.02 Å
Li ×2 at 0.5849 0.6661 0.8517; neighbours 4 O at 1.93–2.06 Å
Mn ×2 at 0.2949 0.6474 0.9433; neighbours 6 O at 2.12–2.20 Å
V ×2 at 0.2968 0.1509 0.4476; neighbours 6 O at 1.79–2.04 Å
P ×2 at 0.5120 0.9665 0.7483; neighbours 4 O at 1.51–1.56 Å
P ×2 at 0.7855 0.5462 0.7502; neighbours 4 O at 1.51–1.55 Å
P ×2 at 0.2041 0.2403 0.7509; neighbours 4 O at 1.51–1.56 Å
O ×2 at 0.7130 0.1471 0.9121; neighbours 1 P at 1.54 Å, 2 Li at 1.95–2.02 Å, 1 Mn at 2.18 Å
O ×2 at 0.3400 0.8404 0.7889; neighbours 1 P at 1.51 Å, 1 Li at 1.95 Å, 1 Mn at 2.12 Å
O ×2 at 0.9482 0.4965 0.7864; neighbours 1 P at 1.51 Å, 1 Li at 1.93 Å, 1 Mn at 2.13 Å
O ×2 at 0.7675 0.5661 0.9156; neighbours 1 P at 1.55 Å, 2 Li at 1.96–2.03 Å, 1 Mn at 2.17 Å
O ×2 at 0.3468 0.1988 0.9090; neighbours 1 P at 1.54 Å, 2 Li at 1.97–2.06 Å, 1 Mn at 2.20 Å
O ×2 at 0.4202 0.0277 0.5849; neighbours 1 P at 1.52 Å, 1 V at 1.88 Å
O ×2 at 0.8630 0.7457 0.7168; neighbours 1 P at 1.55 Å, 1 Li at 1.99 Å, 1 V at 2.00 Å
O ×2 at 0.5582 0.3951 0.5880; neighbours 1 P at 1.52 Å, 1 V at 1.87 Å
O ×2 at 0.2975 0.4530 0.7864; neighbours 1 P at 1.51 Å, 1 Li at 1.93 Å, 1 Mn at 2.14 Å
O ×2 at 0.9713 0.1212 0.7128; neighbours 1 P at 1.53 Å, 1 Li at 1.98 Å, 1 V at 2.04 Å
O ×2 at 0.1929 0.1639 0.5818; neighbours 1 P at 1.56 Å, 1 V at 1.79 Å
O ×2 at 0.6018 0.8561 0.7115; neighbours 1 P at 1.56 Å, 1 V at 1.96 Å, 1 Li at 2.01 Å
Volume 225.4 Å³ per formula unit, formation energy -2.568 eV/atom

---

### Li6MnV3P6O24
Space group P1 (No. 1), 40 atoms in the conventional cell
Cell: a = 8.316 Å, b = 8.365 Å, c = 8.498 Å, α = 118.39 °, β = 90.60 °, γ = 118.41 °
Li ×1 at 0.8082 0.3746 0.0600; neighbours 4 O at 1.94–2.20 Å
Li ×1 at 0.6940 0.6184 0.6896; neighbours 4 O at 1.98–2.14 Å
Li ×1 at 0.2945 0.3768 0.3106; neighbours 4 O at 1.98–2.12 Å
Li ×1 at 0.7314 0.9941 0.6125; neighbours 6 O at 2.00–2.46 Å
Li ×1 at 0.2539 0.0016 0.3849; neighbours 6 O at 2.02–2.44 Å
Li ×1 at 0.1752 0.6261 0.9446; neighbours 4 O at 1.91–2.17 Å
Mn ×1 at 0.8542 0.7843 0.1385; neighbours 6 O at 1.87–2.18 Å
V ×1 at 0.3494 0.7841 0.6343; neighbours 6 O at 1.93–2.08 Å
V ×1 at 0.6365 0.2112 0.3636; neighbours 6 O at 1.96–2.05 Å
V ×1 at 0.1314 0.2178 0.8598; neighbours 6 O at 1.92–2.09 Å
P ×1 at 0.9484 0.7262 0.4742; neighbours 4 O at 1.53 Å
P ×1 at 0.4440 0.7148 0.2385; neighbours 4 O at 1.51–1.54 Å
P ×1 at 0.2461 0.0083 0.0511; neighbours 4 O at 1.52–1.56 Å
P ×1 at 0.5455 0.2791 0.7572; neighbours 4 O at 1.51–1.55 Å
P ×1 at 0.7362 0.9867 0.9484; neighbours 4 O at 1.52–1.55 Å
P ×1 at 0.0409 0.2759 0.5259; neighbours 4 O at 1.52–1.54 Å
O ×1 at 0.8745 0.6543 0.2704; neighbours 1 P at 1.54 Å, 1 Li at 1.94 Å, 1 Mn at 1.95 Å
O ×1 at 0.9343 0.9148 0.6183; neighbours 1 P at 1.53 Å, 1 V at 2.09 Å, 1 Li at 2.09 Å
O ×1 at 0.6157 0.7308 0.1729; neighbours 1 P at 1.51 Å, 1 Mn at 1.87 Å
O ×1 at 0.4424 0.9179 0.2956; neighbours 1 P at 1.54 Å, 1 V at 1.96 Å, 1 Li at 2.02 Å
O ×1 at 0.8185 0.5330 0.4908; neighbours 1 P at 1.54 Å, 1 V at 2.01 Å, 1 Li at 2.01 Å
O ×1 at 0.1008 0.8370 0.0899; neighbours 1 P at 1.56 Å, 1 Mn at 1.97 Å, 2 Li at 2.00–2.19 Å
O ×1 at 0.2539 0.5258 0.0840; neighbours 1 P at 1.53 Å, 1 Li at 2.00 Å, 1 V at 2.02 Å
O ×1 at 0.8146 0.8641 0.9717; neighbours 1 P at 1.53 Å, 1 Mn at 1.91 Å, 1 Li at 2.07 Å
O ×1 at 0.6923 0.1177 0.1177; neighbours 1 P at 1.52 Å, 1 V at 2.00 Å, 1 Li at 2.20 Å
O ×1 at 0.4540 0.6905 0.4069; neighbours 1 P at 1.54 Å, 2 Li at 1.98–2.22 Å, 1 V at 2.08 Å
O ×1 at 0.5665 0.8042 0.7658; neighbours 1 P at 1.54 Å, 1 V at 2.01 Å, 2 Li at 2.14–2.46 Å
O ×1 at 0.8279 0.1956 0.4842; neighbours 1 P at 1.53 Å, 1 V at 1.97 Å, 1 Li at 2.27 Å
O ×1 at 0.1585 0.7963 0.5063; neighbours 1 P at 1.53 Å, 1 V at 1.98 Å, 1 Li at 2.25 Å
O ×1 at 0.4177 0.1890 0.2323; neighbours 1 P at 1.54 Å, 1 V at 2.01 Å, 2 Li at 2.12–2.44 Å
O ×1 at 0.5372 0.3049 0.5891; neighbours 1 P at 1.55 Å, 2 Li at 1.98–2.25 Å, 1 V at 2.05 Å
O ×1 at 0.2872 0.8740 0.8807; neighbours 1 P at 1.52 Å, 1 V at 2.03 Å, 1 Li at 2.17 Å
O ×1 at 0.1712 0.1330 0.0286; neighbours 1 P at 1.52 Å, 1 V at 1.96 Å, 1 Li at 2.07 Å
O ×1 at 0.7364 0.4622 0.9095; neighbours 1 P at 1.52 Å, 1 Li at 1.96 Å, 1 Mn at 2.11 Å
O ×1 at 0.8807 0.1602 0.9129; neighbours 1 P at 1.55 Å, 1 V at 2.01 Å, 2 Li at 2.01–2.22 Å
O ×1 at 0.1669 0.4680 0.5068; neighbours 1 P at 1.53 Å, 1 V at 1.97 Å, 1 Li at 2.02 Å
O ×1 at 0.5403 0.0710 0.6958; neighbours 1 P at 1.54 Å, 1 V at 1.93 Å, 1 Li at 2.00 Å
O ×1 at 0.3730 0.2662 0.8198; neighbours 1 P at 1.51 Å, 1 V at 1.92 Å
O ×1 at 0.0676 0.0954 0.3928; neighbours 1 P at 1.52 Å, 1 Li at 2.03 Å, 1 Mn at 2.18 Å
O ×1 at 0.1067 0.3522 0.7326; neighbours 1 P at 1.54 Å, 1 Li at 1.91 Å, 1 V at 1.96 Å
Volume 435.6 Å³ per formula unit, formation energy -2.586 eV/atom

---

### Li3MnVP3O12
Space group P-1 (No. 2), 40 atoms in the conventional cell
Cell: a = 8.239 Å, b = 8.270 Å, c = 8.707 Å, α = 89.73 °, β = 62.83 °, γ = 61.00 °
Li ×2 at 0.1864 0.0706 0.1454; neighbours 4 O at 1.94–2.20 Å
Li ×2 at 0.5931 0.3297 0.1471; neighbours 4 O at 1.92–2.16 Å
Li ×2 at 0.9365 0.7268 0.1438; neighbours 4 O at 1.86–2.17 Å
Mn ×2 at 0.2904 0.8491 0.5651; neighbours 6 O at 1.88–2.24 Å
V ×2 at 0.3042 0.3470 0.0477; neighbours 6 O at 1.97–2.03 Å
P ×2 at 0.2152 0.7418 0.2485; neighbours 4 O at 1.51–1.57 Å
P ×2 at 0.5020 0.0338 0.2537; neighbours 4 O at 1.50–1.56 Å
P ×2 at 0.7945 0.4548 0.2515; neighbours 4 O at 1.48–1.57 Å
O ×2 at 0.3726 0.7862 0.0955; neighbours 1 P at 1.57 Å, 2 Li at 1.99–2.16 Å, 1 V at 2.00 Å
O ×2 at 0.0015 0.8590 0.2553; neighbours 1 P at 1.51 Å, 1 Li at 1.86 Å, 1 Mn at 2.24 Å
O ×2 at 0.3096 0.5246 0.1966; neighbours 1 P at 1.54 Å, 1 Li at 1.92 Å, 1 V at 1.99 Å
O ×2 at 0.3451 0.1574 0.1920; neighbours 1 P at 1.53 Å, 1 Li at 1.95 Å, 1 V at 2.00 Å
O ×2 at 0.6939 0.8420 0.1015; neighbours 1 P at 1.56 Å, 2 Li at 1.97–2.20 Å, 1 V at 2.03 Å
O ×2 at 0.7469 0.4616 0.0958; neighbours 1 P at 1.57 Å, 2 Li at 1.95–2.17 Å, 1 V at 2.01 Å
O ×2 at 0.1923 0.8022 0.4241; neighbours 1 P at 1.51 Å, 1 Mn at 1.88 Å
O ×2 at 0.6119 0.1336 0.2701; neighbours 1 P at 1.54 Å, 1 Li at 1.92 Å, 1 Mn at 1.97 Å
O ×2 at 0.3846 0.9964 0.4262; neighbours 1 P at 1.50 Å, 1 Mn at 1.90 Å
O ×2 at 0.9850 0.4819 0.1885; neighbours 1 P at 1.54 Å, 1 Li at 1.94 Å, 1 V at 1.97 Å
O ×2 at 0.8738 0.2448 0.2619; neighbours 1 P at 1.55 Å, 1 Li at 1.94 Å, 1 Mn at 1.96 Å
O ×2 at 0.6000 0.6011 0.4217; neighbours 1 P at 1.48 Å, 1 Mn at 2.08 Å
Volume 221.7 Å³ per formula unit, formation energy -2.555 eV/atom

---

### Li6MnV3P6O24
Space group P-1 (No. 2), 80 atoms in the conventional cell
Cell: a = 10.030 Å, b = 10.042 Å, c = 10.074 Å, α = 109.99 °, β = 110.06 °, γ = 108.18 °
Li ×2 at 0.8849 0.1371 0.7711; neighbours 6 O at 2.20–2.42 Å
Li ×2 at 0.3582 0.7229 0.1132; neighbours 6 O at 2.19–2.35 Å
Li ×2 at 0.2816 0.6457 0.3904; neighbours 6 O at 2.16–2.36 Å
Li ×2 at 0.8582 0.7547 0.6392; neighbours 6 O at 2.16–2.37 Å
Li ×2 at 0.7483 0.8546 0.1412; neighbours 6 O at 2.13–2.32 Å
Li ×2 at 0.3581 0.6433 0.7506; neighbours 6 O at 2.17–2.39 Å
Mn ×1 at 0.0000 0.0000 0.0000; neighbours 6 O at 1.93–2.11 Å
Mn ×1 at 0.0000 0.0000 0.5000; neighbours 6 O at 1.92–2.11 Å
V ×1 at 0.5000 0.0000 0.5000; neighbours 6 O at 1.96–2.00 Å
V ×1 at 0.0000 0.5000 0.0000; neighbours 6 O at 1.96–2.00 Å
V ×1 at 0.5000 0.0000 0.0000; neighbours 6 O at 1.96–2.02 Å
V ×1 at 0.0000 0.5000 0.5000; neighbours 6 O at 1.96–2.02 Å
V ×1 at 0.5000 0.5000 0.5000; neighbours 6 O at 1.96–2.01 Å
V ×1 at 0.5000 0.5000 0.0000; neighbours 6 O at 1.97–2.01 Å
P ×2 at 0.7491 0.1238 0.3743; neighbours 4 O at 1.53–1.55 Å
P ×2 at 0.8762 0.2510 0.1257; neighbours 4 O at 1.54 Å
P ×2 at 0.6232 0.7500 0.3793; neighbours 4 O at 1.52–1.55 Å
P ×2 at 0.6265 0.8757 0.7519; neighbours 4 O at 1.53–1.55 Å
P ×2 at 0.1253 0.3733 0.7484; neighbours 4 O at 1.53 Å
P ×2 at 0.2492 0.3764 0.1204; neighbours 4 O at 1.52–1.55 Å
O ×2 at 0.9941 0.3791 0.7925; neighbours 1 P at 1.54 Å, 1 V at 2.00 Å, 1 Li at 2.23 Å
O ×2 at 0.6111 0.9933 0.1982; neighbours 1 P at 1.54 Å, 1 V at 1.96 Å, 1 Li at 2.31 Å
O ×2 at 0.2974 0.7920 0.9074; neighbours 1 P at 1.54 Å, 1 V at 2.02 Å, 2 Li at 2.17–2.35 Å
O ×2 at 0.7038 0.1168 0.5034; neighbours 1 P at 1.53 Å, 1 V at 2.00 Å, 1 Li at 2.19 Å
O ×2 at 0.8831 0.2944 0.9950; neighbours 1 P at 1.54 Å, 1 V at 2.00 Å, 2 Li at 2.21–2.28 Å
O ×2 at 0.6207 0.0074 0.7093; neighbours 1 P at 1.53 Å, 1 V at 2.00 Å, 1 Li at 2.29 Å
O ×2 at 0.4869 0.7908 0.3834; neighbours 1 P at 1.55 Å, 1 V at 1.96 Å, 2 Li at 2.16–2.30 Å
O ×2 at 0.7925 0.8885 0.5137; neighbours 1 P at 1.52 Å, 1 Mn at 2.11 Å, 1 Li at 2.23 Å
O ×2 at 0.5886 0.7073 0.2045; neighbours 1 P at 1.54 Å, 1 V at 2.01 Å, 2 Li at 2.24 Å
O ×2 at 0.2978 0.5060 0.8918; neighbours 1 P at 1.55 Å, 1 V at 1.98 Å, 2 Li at 2.24–2.39 Å
O ×2 at 0.9160 0.1123 0.1162; neighbours 1 P at 1.55 Å, 1 Mn at 1.93 Å, 1 Li at 2.24 Å
O ×2 at 0.2080 0.7032 0.5941; neighbours 1 P at 1.54 Å, 1 V at 2.02 Å, 2 Li at 2.17–2.36 Å
O ×2 at 0.2094 0.5133 0.1171; neighbours 1 P at 1.55 Å, 1 V at 1.96 Å, 2 Li at 2.19–2.32 Å
O ×2 at 0.5904 0.8835 0.8897; neighbours 1 P at 1.53 Å, 1 V at 1.97 Å, 1 Li at 2.27 Å
O ×2 at 0.8007 0.9038 0.7970; neighbours 1 P at 1.55 Å, 1 Mn at 1.94 Å, 2 Li at 2.16–2.37 Å
O ×2 at 0.4949 0.7036 0.6081; neighbours 1 P at 1.54 Å, 1 V at 1.99 Å, 2 Li at 2.20–2.39 Å
O ×2 at 0.8886 0.0846 0.3852; neighbours 1 P at 1.55 Å, 1 Mn at 1.92 Å, 1 Li at 2.25 Å
O ×2 at 0.0062 0.3902 0.3011; neighbours 1 P at 1.54 Å, 1 V at 1.96 Å, 1 Li at 2.37 Å
O ×2 at 0.6134 0.6080 0.4112; neighbours 1 P at 1.55 Å, 1 V at 1.96 Å, 1 Li at 2.24 Å
O ×2 at 0.0990 0.2006 0.7050; neighbours 1 P at 1.54 Å, 1 Mn at 1.95 Å, 2 Li at 2.13–2.42 Å
O ×2 at 0.3900 0.3845 0.0869; neighbours 1 P at 1.55 Å, 1 V at 1.97 Å, 1 Li at 2.22 Å
O ×2 at 0.2922 0.4095 0.2947; neighbours 1 P at 1.54 Å, 1 V at 2.01 Å, 2 Li at 2.29–2.31 Å
O ×2 at 0.8917 0.7920 0.0147; neighbours 1 P at 1.52 Å, 1 Mn at 2.11 Å, 2 Li at 2.20–2.32 Å
O ×2 at 0.1160 0.4089 0.6101; neighbours 1 P at 1.53 Å, 1 V at 1.97 Å, 1 Li at 2.29 Å
Volume 391.3 Å³ per formula unit, formation energy -2.574 eV/atom